Bond lengths by coordination number (calculated)

- Hf–Se: neighbours 6, average length, median 2.68 Å, average length, middle 80% 2.65–2.70 Å, crystals 18, example Hf23Se25
- Ta–Se: neighbours 6, average length, median 2.59 Å, average length, middle 80% 2.57–2.64 Å, crystals 48, example MnTa2Re2Se8
- W–Se: neighbours 6, average length, median 2.53 Å, average length, middle 80% 2.51–2.55 Å, crystals 399, example Mo3WTe4Se2S2
- Re–Se: neighbours 6, average length, median 2.53 Å, average length, middle 80% 2.51–2.57 Å, crystals 7, example GaTa2Re2Se8
- Ir–Se: neighbours 6, average length, median 2.51 Å, average length, middle 80% 2.47–2.53 Å, crystals 12, example Ir3Nb17Se40
- Pt–Se: neighbours 6, average length, median 2.50 Å, average length, middle 80% 2.50–2.53 Å, crystals 9, example CsPt2Se3


Lowest-energy products of mixtures of solids, 0 K

HfSe2 + WSe2: no products of lower energy found
MoSe2 + 2 Eu = Mo + 2 EuSe   -165 ± 4 kcal/mol
AsBr3 + La = As + LaBr3   -167 ± 2 kcal/mol
Tb2S3 + Bi2S3: no products of lower energy found


Na6MgHf3Si2P4O24 polymorphs (±6 kcal/mol)

a) P1, 513.8 Å³ per formula unit, relative energy 0.0 kcal/mol
   Na: 5 to 8 O at 2.26–3.04 Å
   Hf: 6 O at 1.95–2.20 Å
   Mg: 6 O at 1.96–2.31 Å
   Si: 4 O at 1.57–1.65 Å
   P: 4 O at 1.49–1.58 Å
   O: 0 to 1 P at 1.49–1.58 Å, 0 to 1 Mg at 1.96–2.31 Å, 0 to 3 Na at 2.26–3.04 Å, 0 to 1 Hf at 1.95–2.20 Å, 0 to 1 Si at 1.57–1.65 Å

b) P1, 510.1 Å³ per formula unit, relative energy 3.0 kcal/mol
   Na: 6 to 8 O at 2.29–3.03 Å
   Hf: 6 O at 1.97–2.16 Å
   Mg: 6 O at 2.01–2.25 Å
   Si: 4 O at 1.58–1.65 Å
   P: 4 O at 1.50–1.56 Å
   O: 0 to 1 Si at 1.58–1.65 Å, 0 to 1 Hf at 1.97–2.16 Å, 0 to 3 Na at 2.29–3.03 Å, 0 to 1 P at 1.50–1.56 Å, 0 to 1 Mg at 2.01–2.25 Å


Mg14HfSiO16 polymorphs (±7 meV/atom)

a) Pm, 315.8 Å³ per formula unit, energy above the lowest 5 meV/atom
   Hf: 6 O at 2.00–2.21 Å
   Mg: 6 O at 1.88–2.46 Å
   Si: 2 O at 1.65–2.00 Å
   O: 4 to 6 Mg at 1.88–2.46 Å, 0 to 2 Hf at 2.00–2.21 Å, 0 to 1 Si at 1.65–2.00 Å

b) Cm, 315.6 Å³ per formula unit, energy above the lowest 0 meV/atom
   Hf: 6 O at 2.15–2.33 Å
   Mg: 4 to 6 O at 1.96–2.34 Å
   Si: 3 O at 1.65–1.83 Å
   O: 0 to 1 Si at 1.65–1.83 Å, 4 to 6 Mg at 1.96–2.34 Å, 0 to 2 Hf at 2.15–2.33 Å


Na3JHfSi2SO12 (Cc), J = Al, Ga and In (±0.03 eV/atom)

compound        a (Å)   b (Å)  c (Å)  β (°)  J–O distance (Å)  formation energy from the elements (eV/atom)
Na3AlHfSi2SO12  15.328  8.813  8.811  124.3  1.83              -2.765
Na3GaHfSi2SO12  15.420  8.875  8.859  124.5  1.88              -2.617
Na3InHfSi2SO12  15.645  9.059  9.125  125.6  2.05              -2.593


Mg6HfSi polymorphs (±5 kJ/mol)

A) Amm2, 162.8 Å³ per formula unit, energy above the lowest 0.0 kJ/mol
   Hf: 2 Si at 2.92 Å, 10 Mg at 3.04–3.16 Å
   Mg: 8 Mg at 2.91–3.14 Å, 1 Si at 3.08 Å, 2 Hf at 3.11–3.16 Å
   Mg: 8 Mg at 2.87–3.22 Å, 2 Si at 3.09 Å, 2 Hf at 3.10 Å
   Mg: 10 Mg at 2.92–3.22 Å, 2 Si at 3.01 Å
   Mg: 10 Mg at 2.92–3.16 Å, 2 Hf at 3.04 Å
   Si: 2 Hf at 2.92 Å, 8 Mg at 3.01–3.09 Å

B) Amm2, 164.2 Å³ per formula unit, energy above the lowest 2.8 kJ/mol
   Hf: 2 Si at 2.84 Å, 10 Mg at 3.05–3.19 Å
   Mg: 1 Si at 2.98 Å, 8 Mg at 2.98–3.16 Å, 2 Hf at 3.07 Å
   Mg: 10 Mg at 2.99–3.15 Å, 2 Si at 3.15 Å
   Mg: 8 Mg at 2.98–3.16 Å, 2 Hf at 3.05–3.19 Å, 2 Si at 3.10 Å
   Mg: 10 Mg at 2.99–3.15 Å, 2 Hf at 3.15 Å
   Si: 2 Hf at 2.84 Å, 8 Mg at 2.98–3.15 Å


Mg14HfSi polymorphs (±2 kcal/mol)

A) P-6m2, 344.9 Å³ per formula unit, energy above the lowest 4.9 kcal/mol; a = 6.294 Å, c = 10.053 Å
   Hf: 12 Mg at 3.11–3.15 Å
   Mg: 10 to 12 Mg at 3.02–3.28 Å, 0 to 2 Si at 3.01–3.15 Å, 0 to 2 Hf at 3.11–3.15 Å
   Si: 12 Mg at 3.01–3.15 Å

B) Amm2, 343.0 Å³ per formula unit, energy above the lowest 0.0 kcal/mol; a = 10.242 Å, b = 6.072 Å, c = 11.030 Å
   Hf: 2 Si at 3.04 Å, 10 Mg at 3.09–3.17 Å
   Mg: 8 to 12 Mg at 2.99–3.22 Å, 0 to 1 Si at 3.02–3.09 Å, 0 to 2 Hf at 3.09–3.17 Å
   Si: 8 Mg at 3.02–3.09 Å, 2 Hf at 3.04 Å


HfGSi (Pnma), G = Fe, Co, Ni and Cu (±0.05 eV/atom)

HfFeSi: a 6.311 Å; b 3.944 Å; c 6.991 Å; volume per formula unit 43.5 Å³; G–Si distance 2.33 Å; formation energy from the elements -0.769 eV/atom. HfCoSi: a 6.357 Å; b 3.810 Å; c 7.103 Å; volume per formula unit 43.0 Å³; G–Si distance 2.33 Å; formation energy from the elements -0.891 eV/atom. HfNiSi: a 6.395 Å; b 3.768 Å; c 7.201 Å; volume per formula unit 43.4 Å³; G–Si distance 2.35 Å; formation energy from the elements -0.936 eV/atom. HfCuSi: a 6.413 Å; b 3.868 Å; c 7.243 Å; volume per formula unit 44.9 Å³; G–Si distance 2.36 Å; formation energy from the elements -0.640 eV/atom.